## Relaxed crystal structures (computed, machine-learned potential, ±1.2 kcal/mol per atom)

Mg5Si6
Space group P1 (No. 1), 22 atoms in the conventional cell
Cell: a = 5.435 Å, b = 6.025 Å, c = 12.878 Å, α = 98.91 °, β = 90.46 °, γ = 99.71 °
Mg ×1 at 0.3650 0.9086 0.1684; neighbours 6 Si at 2.74–3.04 Å, 5 Mg at 3.14–3.48 Å
Mg ×1 at 0.4556 0.5407 0.5311; neighbours 4 Si at 2.62–3.06 Å, 5 Mg at 2.95–3.43 Å
Mg ×1 at 0.7491 0.9967 0.6070; neighbours 6 Si at 2.79–3.07 Å, 5 Mg at 2.91–3.49 Å
Mg ×1 at 0.0236 0.1942 0.3557; neighbours 7 Si at 2.65–3.11 Å, 4 Mg at 3.01–3.48 Å
Mg ×1 at 0.8552 0.0671 0.0388; neighbours 5 Si at 2.72–3.02 Å, 6 Mg at 3.02–3.50 Å
Mg ×1 at 0.9056 0.8487 0.8140; neighbours 5 Si at 2.80–2.91 Å, 4 Mg at 3.02–3.10 Å
Mg ×1 at 0.9487 0.4807 0.6214; neighbours 4 Si at 2.61–3.11 Å, 6 Mg at 2.91–3.49 Å
Mg ×1 at 0.9087 0.7197 0.4091; neighbours 6 Si at 2.78–3.03 Å, 5 Mg at 3.01–3.30 Å
Mg ×1 at 0.4453 0.4032 0.0996; neighbours 6 Si at 2.72–2.98 Å, 6 Mg at 3.14–3.50 Å
Mg ×1 at 0.9932 0.5815 0.9897; neighbours 6 Si at 2.75–3.04 Å, 6 Mg at 3.05–3.39 Å
Si ×1 at 0.5126 0.6705 0.9463; neighbours 2 Si at 2.41 Å, 5 Mg at 2.72–2.91 Å
Si ×1 at 0.3191 0.0060 0.9608; neighbours 2 Si at 2.35–2.41 Å, 6 Mg at 2.74–3.02 Å
Si ×1 at 0.5022 0.9853 0.4018; neighbours 3 Si at 2.41–2.50 Å, 4 Mg at 2.94–3.04 Å
Si ×1 at 0.2259 0.1223 0.5327; neighbours 2 Si at 2.35–2.41 Å, 5 Mg at 2.62–2.96 Å
Si ×1 at 0.4513 0.1250 0.8022; neighbours 4 Si at 2.34–2.40 Å, 1 Mg at 3.07 Å
Si ×1 at 0.9533 0.4544 0.1922; neighbours 3 Si at 2.37–2.55 Å, 6 Mg at 2.79–3.03 Å
Si ×1 at 0.5801 0.3021 0.2956; neighbours 3 Si at 2.37–2.55 Å, 5 Mg at 2.74–3.11 Å
Si ×1 at 0.2495 0.8735 0.6542; neighbours 2 Si at 2.35–2.38 Å, 5 Mg at 2.61–3.02 Å
Si ×1 at 0.4912 0.4955 0.7636; neighbours 3 Si at 2.34–2.65 Å, 3 Mg at 2.82–3.11 Å
Si ×1 at 0.3299 0.5917 0.3133; neighbours 3 Si at 2.37–2.51 Å, 5 Mg at 2.78–2.96 Å
Si ×1 at 0.8577 0.8257 0.2003; neighbours 1 Si at 2.37 Å, 6 Mg at 2.72–3.04 Å
Si ×1 at 0.8807 0.3029 0.7989; neighbours 2 Si at 2.40–2.65 Å, 4 Mg at 2.67–2.85 Å
Volume 205.2 Å³ per formula unit, formation energy 28 kcal/mol

NdCrTeO6
Space group P-31c (No. 163), 18 atoms in the conventional cell
Cell: a = 5.442 Å, c = 8.279 Å
Nd ×2 at 0.3333 0.6667 0.7500; neighbours 6 O at 2.33 Å, 3 Te at 3.14 Å
Cr ×2 at 0.0000 0.0000 0.5000; neighbours 6 O at 2.06 Å
Te ×2 at 0.6667 0.3333 0.7500; neighbours 6 O at 1.93 Å, 3 Nd at 3.14 Å
O ×12 at 0.7009 0.0580 0.6194; neighbours 1 Te at 1.93 Å, 1 Cr at 2.06 Å, 1 Nd at 2.33 Å
Volume 106.2 Å³ per formula unit, formation energy -419 kcal/mol
Same arrangement of atoms: DyCrTeO6, PrCrTeO6

P4Se3I2
Space group I-42d (No. 122), 72 atoms in the conventional cell
Cell: a = 11.859 Å, c = 15.023 Å
P ×16 at 0.1409 0.9915 0.2770; neighbours 1 P at 2.20 Å, 2 Se at 2.24–2.27 Å
P ×16 at 0.6078 0.6334 0.8676; neighbours 1 P at 2.20 Å, 1 Se at 2.27 Å, 1 I at 2.47 Å
Se ×8 at 0.5000 0.0000 0.9280; neighbours 2 P at 2.24 Å
Se ×16 at 0.5830 0.3658 0.8818; neighbours 2 P at 2.27 Å
I ×16 at 0.2901 0.6418 0.5128; neighbours 1 P at 2.47 Å
Volume 264.1 Å³ per formula unit, formation energy -19 kcal/mol

Na4SnH32Se4O16
Space group P2_1/m (No. 11), 114 atoms in the conventional cell
Cell: a = 8.478 Å, b = 16.442 Å, c = 8.654 Å, β = 90.41 °
Na ×2 at 0.0000 0.0000 0.0000; neighbours 6 O at 2.36–2.42 Å
Na ×4 at 0.5307 0.3636 0.3110; neighbours 6 O at 2.33–2.43 Å
Na ×2 at 0.5000 0.0000 0.0000; neighbours 6 O at 2.37–2.46 Å
Sn ×2 at 0.9615 0.7500 0.3560; neighbours 4 Se at 2.51–2.54 Å
H ×4 at 0.9912 0.8594 0.7926; neighbours 1 O at 0.98 Å
H ×4 at 0.9518 0.4415 0.6817; neighbours 1 O at 0.98 Å
H ×4 at 0.9755 0.8285 0.9614; neighbours 1 O at 0.97 Å
H ×2 at 0.8076 0.2500 0.3094; neighbours 1 O at 0.96 Å
H ×4 at 0.7542 0.5027 0.4382; neighbours 1 O at 0.97 Å
H ×4 at 0.8407 0.3925 0.7825; neighbours 1 O at 0.97 Å
H ×4 at 0.8427 0.4248 0.4013; neighbours 1 O at 0.98 Å
H ×4 at 0.7572 0.8980 0.1178; neighbours 1 O at 0.97 Å
H ×4 at 0.7521 0.9832 0.1954; neighbours 1 O at 0.97 Å
H ×2 at 0.7332 0.7500 0.6846; neighbours 1 O at 0.97 Å
H ×4 at 0.7464 0.3688 0.0722; neighbours 1 O at 0.97 Å
H ×2 at 0.7282 0.2500 0.4683; neighbours 1 O at 0.98 Å
H ×4 at 0.6981 0.0016 0.7451; neighbours 1 O at 0.97 Å
H ×2 at 0.6845 0.7500 0.8545; neighbours 1 O at 0.97 Å
H ×4 at 0.6337 0.8562 0.4094; neighbours 1 O at 0.97 Å
H ×4 at 0.5417 0.4673 0.6773; neighbours 1 O at 0.97 Å
H ×4 at 0.5377 0.3318 0.6383; neighbours 1 O at 0.97 Å
H ×4 at 0.6200 0.1692 0.9712; neighbours 1 O at 0.97 Å
Se ×4 at 0.9083 0.8709 0.5246; neighbours 1 Sn at 2.51 Å
Se ×2 at 0.7573 0.2500 0.7446; neighbours 1 Sn at 2.54 Å
Se ×2 at 0.7777 0.7500 0.1271; neighbours 1 Sn at 2.51 Å
O ×4 at 0.9630 0.3645 0.1041; neighbours 2 H at 0.97 Å, 1 Na at 2.42 Å
O ×4 at 0.8851 0.4470 0.7725; neighbours 2 H at 0.97 Å, 1 Na at 2.36 Å
O ×4 at 0.7487 0.9559 0.0956; neighbours 2 H at 0.97 Å, 2 Na at 2.37–2.40 Å
O ×4 at 0.7479 0.4551 0.3723; neighbours 2 H at 0.97 Å, 1 Na at 2.43 Å
O ×2 at 0.7055 0.2500 0.3575; neighbours 2 H at 0.96 Å, 2 Na at 2.42 Å
O ×2 at 0.6413 0.7500 0.7506; neighbours 2 H at 0.97 Å, 2 Na at 2.43 Å
O ×4 at 0.6329 0.3700 0.0534; neighbours 2 H at 0.97 Å, 2 Na at 2.40–2.46 Å
O ×4 at 0.5860 0.9891 0.7399; neighbours 2 H at 0.97 Å, 2 Na at 2.33–2.38 Å
O ×4 at 0.5235 0.8711 0.4206; neighbours 2 H at 0.97 Å, 1 Na at 2.37 Å
Volume 603.1 Å³ per formula unit, formation energy -1474 kcal/mol